## Crystal structures (calculated, machine-learned potential, ±0.05 eV per atom)

### CsCrC6
Space group P1 (No. 1), 8 atoms in the conventional cell
Cell: a = 5.035 Å, b = 5.041 Å, c = 5.149 Å, α = 91.30 °, β = 90.57 °, γ = 90.13 °
Cs ×1 at 0.9957 0.0086 0.0007; neighbours 20 C at 3.31–3.93 Å, 8 Cr at 4.29–4.50 Å, 6 Cs at 5.04–5.15 Å
Cr ×1 at 0.5063 0.4883 0.4994; neighbours 6 C at 1.93–1.96 Å, 8 Cs at 4.29–4.50 Å
C ×1 at 0.4907 0.5320 0.8774; neighbours 1 C at 1.26 Å, 1 Cr at 1.96 Å, 4 Cs at 3.52–3.73 Å
C ×1 at 0.4847 0.5196 0.1222; neighbours 1 C at 1.26 Å, 1 Cr at 1.95 Å, 4 Cs at 3.55–3.69 Å
C ×1 at 0.5065 0.8657 0.4232; neighbours 1 C at 1.26 Å, 1 Cr at 1.95 Å, 3 Cs at 3.39–3.90 Å
C ×1 at 0.8808 0.4862 0.5840; neighbours 1 C at 1.25 Å, 1 Cr at 1.93 Å, 3 Cs at 3.31–3.86 Å
C ×1 at 0.5056 0.1142 0.4135; neighbours 1 C at 1.26 Å, 1 Cr at 1.93 Å, 3 Cs at 3.31–3.93 Å
C ×1 at 0.1297 0.4854 0.5795; neighbours 1 C at 1.25 Å, 1 Cr at 1.94 Å, 3 Cs at 3.35–3.84 Å
Volume 130.7 Å³ per formula unit, formation energy 7.65 eV per formula unit

### Cs2LiCrC6N6
Space group Fm-3m (No. 225), 64 atoms in the conventional cell
Cell: a = 10.722 Å
Cs ×8 at 0.7500 0.7500 0.2500; neighbours 12 N at 3.83 Å
Li ×4 at 0.0000 0.0000 0.0000; neighbours 6 N at 2.15 Å
Cr ×4 at 0.0000 0.0000 0.5000; neighbours 6 C at 2.05 Å
C ×24 at 0.5000 0.0000 0.8090; neighbours 1 N at 1.16 Å, 1 Cr at 2.05 Å
N ×24 at 0.0000 0.0000 0.2004; neighbours 1 C at 1.16 Å, 1 Li at 2.15 Å, 4 Cs at 3.83 Å
Volume 308.2 Å³ per formula unit, formation energy -3.69 eV per formula unit
Same arrangement of atoms: Cs2LiIrC6N6, Cs2NiFeC6N6, Cs2LiCoC6N6, Cs2ZnFeC6N6

### Cs2LiCrC6N6
Space group P4/mnc (No. 128), 32 atoms in the conventional cell
Cell: a = 7.452 Å, c = 10.786 Å
Cs ×4 at 0.5000 0.0000 0.2500; neighbours 8 N at 3.39–3.76 Å
Li ×2 at 0.0000 0.0000 0.5000; neighbours 6 N at 2.17–2.21 Å
Cr ×2 at 0.0000 0.0000 0.0000; neighbours 6 C at 2.05 Å
C ×8 at 0.8482 0.7700 0.0000; neighbours 1 N at 1.17 Å, 1 Cr at 2.05 Å
C ×4 at 0.0000 0.0000 0.8092; neighbours 1 N at 1.17 Å, 1 Cr at 2.06 Å
N ×8 at 0.2617 0.8603 0.5000; neighbours 1 C at 1.17 Å, 1 Li at 2.21 Å, 2 Cs at 3.39 Å
N ×4 at 0.0000 0.0000 0.7011; neighbours 1 C at 1.17 Å, 1 Li at 2.17 Å, 4 Cs at 3.76 Å
Volume 299.4 Å³ per formula unit, formation energy -3.78 eV per formula unit

### CsMnCrC6N6
Space group F-43m (No. 216), 60 atoms in the conventional cell
Cell: a = 10.850 Å
Cs ×4 at 0.0000 0.0000 0.0000; neighbours 12 N at 3.87 Å
Mn ×4 at 0.2500 0.2500 0.7500; neighbours 6 N at 2.21 Å
Cr ×4 at 0.7500 0.7500 0.2500; neighbours 6 C at 2.06 Å
C ×24 at 0.7500 0.0605 0.7500; neighbours 1 N at 1.16 Å, 1 Cr at 2.06 Å
N ×24 at 0.7500 0.9534 0.7500; neighbours 1 C at 1.16 Å, 1 Mn at 2.21 Å, 2 Cs at 3.87 Å
Volume 319.3 Å³ per formula unit, formation energy -0.56 eV per formula unit

### Cs2NaCrC6N6
Space group P2_1/c (No. 14), 32 atoms in the conventional cell
Cell: a = 7.462 Å, b = 7.964 Å, c = 13.125 Å, β = 124.08 °
Cs ×4 at 0.2271 0.5689 0.2496; neighbours 8 N at 3.20–3.91 Å
Na ×2 at 0.0000 0.0000 0.0000; neighbours 6 N at 2.44–2.48 Å
Cr ×2 at 0.5000 0.0000 0.5000; neighbours 6 C at 2.06 Å
C ×4 at 0.7541 0.1457 0.5303; neighbours 1 N at 1.17 Å, 1 Cr at 2.06 Å
C ×4 at 0.3201 0.2848 0.9655; neighbours 1 N at 1.17 Å, 1 Cr at 2.06 Å
C ×4 at 0.6187 0.0149 0.6840; neighbours 1 N at 1.17 Å, 1 Cr at 2.06 Å
N ×4 at 0.6874 0.0273 0.7883; neighbours 1 C at 1.17 Å, 1 Na at 2.44 Å, 2 Cs at 3.27–3.37 Å
N ×4 at 0.2159 0.1643 0.9444; neighbours 1 C at 1.17 Å, 1 Na at 2.48 Å, 3 Cs at 3.20–3.91 Å
N ×4 at 0.8969 0.2306 0.5488; neighbours 1 C at 1.17 Å, 1 Na at 2.48 Å, 3 Cs at 3.38–3.71 Å
Volume 323.0 Å³ per formula unit, formation energy -3.71 eV per formula unit

### DyCrC6N6O4
Space group P1 (No. 1), 36 atoms in the conventional cell
Cell: a = 7.552 Å, b = 7.552 Å, c = 13.647 Å, α = 89.88 °, β = 89.87 °, γ = 62.27 °
Dy ×1 at 0.6573 0.6598 0.7503; neighbours 6 N at 2.36 Å, 1 O at 2.88 Å
Dy ×1 at 0.3402 0.3427 0.2496; neighbours 6 N at 2.36 Å, 1 O at 2.88 Å
Cr ×1 at 0.9986 0.0014 1.0000; neighbours 6 C at 2.06 Å
Cr ×1 at 0.9988 0.0012 0.5000; neighbours 6 C at 2.06 Å
C ×1 at 0.8710 0.8738 0.9098; neighbours 1 N at 1.16 Å, 1 Cr at 2.06 Å
C ×1 at 0.1251 0.1302 0.0901; neighbours 1 N at 1.16 Å, 1 Cr at 2.06 Å
C ×1 at 0.1286 0.1298 0.4114; neighbours 1 N at 1.16 Å, 1 Cr at 2.06 Å
C ×1 at 0.8695 0.8720 0.5885; neighbours 1 N at 1.16 Å, 1 Cr at 2.06 Å
C ×1 at 0.8781 0.2535 0.9131; neighbours 1 N at 1.16 Å, 1 Cr at 2.06 Å
C ×1 at 0.1204 0.7495 0.0869; neighbours 1 N at 1.16 Å, 1 Cr at 2.06 Å
C ×1 at 0.1211 0.7520 0.4114; neighbours 1 N at 1.16 Å, 1 Cr at 2.06 Å
C ×1 at 0.2478 0.8784 0.5886; neighbours 1 N at 1.16 Å, 1 Cr at 2.06 Å
C ×1 at 0.8761 0.2504 0.5885; neighbours 1 N at 1.16 Å, 1 Cr at 2.06 Å
C ×1 at 0.7497 0.1242 0.4114; neighbours 1 N at 1.16 Å, 1 Cr at 2.06 Å
C ×1 at 0.7464 0.1209 0.0868; neighbours 1 N at 1.16 Å, 1 Cr at 2.06 Å
C ×1 at 0.2507 0.8808 0.9131; neighbours 1 N at 1.16 Å, 1 Cr at 2.06 Å
N ×1 at 0.8079 0.3925 0.8621; neighbours 1 C at 1.16 Å, 1 Dy at 2.36 Å
N ×1 at 0.1916 0.6105 0.1380; neighbours 1 C at 1.16 Å, 1 Dy at 2.36 Å
N ×1 at 0.1914 0.6147 0.3594; neighbours 1 C at 1.16 Å, 1 Dy at 2.36 Å
N ×1 at 0.3851 0.8080 0.6406; neighbours 1 C at 1.16 Å, 1 Dy at 2.36 Å
N ×1 at 0.8056 0.3877 0.6405; neighbours 1 C at 1.16 Å, 1 Dy at 2.36 Å
N ×1 at 0.6124 0.1949 0.3594; neighbours 1 C at 1.16 Å, 1 Dy at 2.36 Å
N ×1 at 0.6074 0.1907 0.1378; neighbours 1 C at 1.16 Å, 1 Dy at 2.36 Å
N ×1 at 0.3896 0.8099 0.8620; neighbours 1 C at 1.16 Å, 1 Dy at 2.36 Å
N ×1 at 0.7998 0.8034 0.8575; neighbours 1 C at 1.16 Å, 1 Dy at 2.36 Å
N ×1 at 0.1949 0.2019 0.1424; neighbours 1 C at 1.16 Å, 1 Dy at 2.36 Å
N ×1 at 0.1998 0.2003 0.3588; neighbours 1 C at 1.16 Å, 1 Dy at 2.36 Å
N ×1 at 0.7988 0.8011 0.6411; neighbours 1 C at 1.16 Å, 1 Dy at 2.36 Å
O ×1 at 0.2510 0.5031 0.7753; neighbours 2 O at 1.47 Å
O ×1 at 0.7553 0.4850 0.2294; neighbours 2 O at 1.47 Å
O ×1 at 0.5106 0.2471 0.7721; neighbours 2 O at 1.47 Å
O ×1 at 0.5016 0.7464 0.2237; neighbours 2 O at 1.47 Å
O ×1 at 0.3746 0.3626 0.8516; neighbours 2 O at 1.47 Å
O ×1 at 0.6435 0.6195 0.1487; neighbours 2 O at 1.47 Å
O ×1 at 0.5621 0.5616 0.2805; neighbours 2 O at 1.47 Å, 1 Dy at 2.88 Å
O ×1 at 0.4377 0.4385 0.7196; neighbours 2 O at 1.47 Å, 1 Dy at 2.88 Å
Volume 344.5 Å³ per formula unit, formation energy 2.57 eV per formula unit

### DyCr2Si2C
Space group P4/mmm (No. 123), 6 atoms in the conventional cell
Cell: a = 3.956 Å, c = 5.214 Å
Dy ×1 at 0.5000 0.5000 0.5000; neighbours 2 C at 2.61 Å, 8 Si at 3.04 Å, 8 Cr at 3.27 Å, 4 Dy at 3.96 Å
Cr ×2 at 0.5000 0.0000 0.0000; neighbours 2 C at 1.98 Å, 4 Si at 2.44 Å, 4 Cr at 2.80 Å, 4 Dy at 3.27 Å
Si ×2 at 0.0000 0.0000 0.2738; neighbours 1 Si at 2.36 Å, 4 Cr at 2.44 Å, 4 Dy at 3.04 Å
C ×1 at 0.5000 0.5000 0.0000; neighbours 4 Cr at 1.98 Å, 2 Dy at 2.61 Å
Volume 81.6 Å³ per formula unit, formation energy -2.85 eV per formula unit
Same arrangement of atoms: SmCr2Si2C, ErCr2Si2C, HoCr2Si2C

### ErCr2Si2C
Space group P4/mmm (No. 123), 6 atoms in the conventional cell
Cell: a = 3.948 Å, c = 5.189 Å
Er ×1 at 0.5000 0.5000 0.5000; neighbours 2 C at 2.59 Å, 8 Si at 3.03 Å, 8 Cr at 3.26 Å, 4 Er at 3.95 Å
Cr ×2 at 0.5000 0.0000 0.0000; neighbours 2 C at 1.97 Å, 4 Si at 2.43 Å, 4 Cr at 2.79 Å, 4 Er at 3.26 Å
Si ×2 at 0.0000 0.0000 0.2743; neighbours 1 Si at 2.34 Å, 4 Cr at 2.43 Å, 4 Er at 3.03 Å
C ×1 at 0.5000 0.5000 0.0000; neighbours 4 Cr at 1.97 Å, 2 Er at 2.59 Å
Volume 80.9 Å³ per formula unit, formation energy -2.78 eV per formula unit
Same arrangement of atoms: HoCr2Si2C, DyCr2Si2C, SmCr2Si2C